# Crystal structures of BaFeO3 (calculated, from a machine-learned potential, ±0.8 kcal/mol)

1) Pm-3m, 60.6 Å³ per formula unit, energy above the lowest 5.9 kcal/mol
   Ba: 12 O at 2.78 Å
   Fe: 6 O at 1.96 Å
   O: 2 Fe at 1.96 Å, 4 Ba at 2.78 Å

2) P6_3/mmc, 62.3 Å³ per formula unit, energy above the lowest 0.4 kcal/mol
   Ba: 12 O at 2.81–2.85 Å
   Fe: 6 O at 1.86–2.02 Å, 0 to 1 Fe at 2.59 Å
   O: 2 Fe at 1.86–2.02 Å, 4 Ba at 2.81–2.85 Å

3) C2, 64.2 Å³ per formula unit, energy above the lowest 0.0 kcal/mol
   Ba: 12 O at 2.77–2.99 Å
   Fe: 6 O at 1.81–2.22 Å, 0 to 2 Fe at 2.57 Å
   O: 2 Fe at 1.81–2.22 Å, 4 Ba at 2.77–2.99 Å

---

# Relaxed crystal structure (±0.7 kcal/mol per atom)

### BaMg6FeO8
Space group P1 (No. 1), 16 atoms in the conventional cell
Cell: a = 4.117 Å, b = 4.118 Å, c = 11.105 Å, α = 91.83 °, β = 91.63 °, γ = 90.06 °
Ba ×1 at 0.4825 0.4791 0.9543
Mg ×1 at 0.0043 0.0052 0.4763
Mg ×1 at 0.5040 0.5048 0.4748
Mg ×1 at 0.4908 0.9884 0.2760
Mg ×1 at 0.5197 0.0202 0.6693
Mg ×1 at 0.9894 0.4898 0.2759
Mg ×1 at 0.0177 0.5224 0.6694
Fe ×1 at 0.9948 0.9927 0.0933
O ×1 at 0.9886 0.9876 0.2886
O ×1 at 0.0212 0.0242 0.6869
O ×1 at 0.4911 0.4903 0.2973
O ×1 at 0.5203 0.5230 0.6934
O ×1 at 0.4799 0.9829 0.0839
O ×1 at 0.5052 0.0060 0.4883
O ×1 at 0.9854 0.4772 0.0839
O ×1 at 0.0051 0.5062 0.4884
Volume 188.1 Å³ per formula unit, formation energy -1012 kcal/mol

---

# Relaxed crystal structures (±5 kJ/mol per atom)

BaFeHPO5
Space group P2_12_12_1 (No. 19), 36 atoms in the conventional cell
Cell: a = 5.244 Å, b = 8.714 Å, c = 9.508 Å
Ba ×4 at 0.9830 0.2491 0.6993
Fe ×4 at 0.9764 0.0367 0.0862
P ×4 at 0.4877 0.0779 0.9103
H ×4 at 0.4774 0.2626 0.6417
O ×4 at 0.0493 0.2539 0.1272
O ×4 at 0.5707 0.0443 0.0629
O ×4 at 0.1994 0.0483 0.8933
O ×4 at 0.8605 0.0221 0.3068
O ×4 at 0.4565 0.1826 0.5727
Volume 108.6 Å³ per formula unit, formation energy -2120 kJ/mol

BaHoFe4O7
Space group C2 (No. 5), 26 atoms in the conventional cell
Cell: a = 8.651 Å, b = 9.177 Å, c = 6.133 Å, β = 133.60 °
Ba ×2 at 0.0000 0.2541 0.5000
Ho ×2 at 0.0000 0.0025 0.0000
Fe ×4 at 0.4749 0.1148 0.7412
Fe ×4 at 0.7581 0.3791 0.7782
O ×4 at 0.8018 0.4780 0.1020
O ×4 at 0.8035 0.0286 0.5043
O ×2 at 0.0000 0.2448 0.0000
O ×2 at 0.5000 0.2543 0.0000
O ×2 at 0.5000 0.2442 0.5000
Volume 176.3 Å³ per formula unit, formation energy -2773 kJ/mol

BaHoFe4O7
Space group F-43m (No. 216), 52 atoms in the conventional cell
Cell: a = 8.971 Å
Ba ×4 at 0.2500 0.7500 0.2500
Ho ×4 at 0.0000 0.0000 0.0000
Fe ×16 at 0.3800 0.8800 0.8800
O ×24 at 0.2480 0.0000 0.0000
O ×4 at 0.2500 0.7500 0.7500
Volume 180.5 Å³ per formula unit, formation energy -2739 kJ/mol
Same arrangement of atoms: BaYFe4O7

Ba3HoFeUO9
Space group P1 (No. 1), 30 atoms in the conventional cell
Cell: a = 6.230 Å, b = 6.411 Å, c = 14.673 Å, α = 83.38 °, β = 83.08 °, γ = 61.13 °
Ba ×1 at 0.3400 0.3285 0.0789
Ba ×1 at 0.6265 0.6112 0.4637
Ba ×1 at 0.6383 0.6810 0.1675
Ba ×1 at 0.9106 0.0011 0.2767
Ba ×1 at 0.3349 0.4503 0.8099
Ba ×1 at 0.6694 0.7517 0.9059
Ho ×1 at 0.9864 0.1488 0.7309
Ho ×1 at 0.4240 0.1805 0.5594
U ×1 at 0.9988 0.0435 0.9890
U ×1 at 0.2457 0.3065 0.3436
Fe ×1 at 0.8643 0.6653 0.6797
Fe ×1 at 0.9753 0.0058 0.5371
O ×1 at 0.3284 0.9303 0.0450
O ×1 at 0.4608 0.4192 0.2550
O ×1 at 0.2797 0.0976 0.2424
O ×1 at 0.8889 0.3781 0.0331
O ×1 at 0.7898 0.8296 0.5640
O ×1 at 0.5406 0.0439 0.4072
O ×1 at 0.8203 0.9719 0.1106
O ×1 at 0.9210 0.5821 0.3029
O ×1 at 0.7143 0.2640 0.5976
O ×1 at 0.2451 0.4851 0.4540
O ×1 at 0.1768 0.1010 0.8559
O ×1 at 0.1644 0.3759 0.6696
O ×1 at 0.2413 0.9493 0.6010
O ×1 at 0.0160 0.1545 0.4230
O ×1 at 0.1171 0.7021 0.9545
O ×1 at 0.9083 0.8471 0.7571
O ×1 at 0.6712 0.1696 0.9284
O ×1 at 0.7018 0.5246 0.7563
Volume 254.2 Å³ per formula unit, formation energy -4513 kJ/mol

---

BaMg6Fe
Space group Amm2 (No. 38), 16 atoms in the conventional cell
Cell: a = 4.945 Å, b = 6.133 Å, c = 13.949 Å
Ba ×2 at 0.5000 0.0000 0.7055
Mg ×4 at 0.5000 0.7397 0.9408
Mg ×4 at 0.0000 0.2592 0.5728
Mg ×2 at 0.0000 0.5000 0.7866
Mg ×2 at 0.0000 0.0000 0.8791
Fe ×2 at 0.5000 0.5000 0.6013
Volume 211.5 Å³ per formula unit, formation energy 179 kJ/mol

Ba2MgNd2Fe4O10
Space group Pm (No. 6), 19 atoms in the conventional cell
Cell: a = 7.750 Å, b = 3.742 Å, c = 9.867 Å, β = 95.57 °
Ba ×1 at 0.9973 0.5000 0.9318
Ba ×1 at 0.4967 0.5000 0.0023
Nd ×1 at 0.9989 0.5000 0.5817
Nd ×1 at 0.5042 0.5000 0.4713
Mg ×1 at 0.9968 0.5000 0.2635
Fe ×1 at 0.6723 0.0000 0.7354
Fe ×1 at 0.2960 0.0000 0.7328
Fe ×1 at 0.7483 0.0000 0.2991
Fe ×1 at 0.2526 0.0000 0.2421
O ×1 at 0.2124 0.5000 0.3730
O ×1 at 0.0245 0.0000 0.7031
O ×1 at 0.8009 0.5000 0.3759
O ×1 at 0.2749 0.5000 0.7736
O ×1 at 0.7337 0.0000 0.9265
O ×1 at 0.7341 0.5000 0.6679
O ×1 at 0.9629 0.0000 0.2086
O ×1 at 0.5104 0.0000 0.3120
O ×1 at 0.2588 0.0000 0.0513
O ×1 at 0.4627 0.0000 0.5980
Volume 284.8 Å³ per formula unit, formation energy -4366 kJ/mol

Ba4MgFe4O10
Space group P1 (No. 1), 19 atoms in the conventional cell
Cell: a = 5.658 Å, b = 6.231 Å, c = 9.174 Å, α = 98.22 °, β = 107.92 °, γ = 90.22 °
Ba ×1 at 0.6225 0.0617 0.2272
Ba ×1 at 0.3954 0.8357 0.7753
Ba ×1 at 0.1464 0.5912 0.3242
Ba ×1 at 0.8260 0.2973 0.6735
Mg ×1 at 0.9968 0.7109 0.9596
Fe ×1 at 0.0317 0.1819 0.0361
Fe ×1 at 0.5290 0.4554 0.0015
Fe ×1 at 0.2280 0.1357 0.4691
Fe ×1 at 0.7579 0.7544 0.5319
O ×1 at 0.1877 0.4493 0.9901
O ×1 at 0.2348 0.9494 0.0041
O ×1 at 0.6805 0.2049 0.9358
O ×1 at 0.7518 0.7016 0.0682
O ×1 at 0.1012 0.1750 0.2638
O ×1 at 0.8367 0.7135 0.7380
O ×1 at 0.6971 0.4954 0.4028
O ×1 at 0.2908 0.3966 0.5959
O ×1 at 0.0071 0.9414 0.5120
O ×1 at 0.4962 0.9486 0.4909
Volume 304.2 Å³ per formula unit, formation energy -4273 kJ/mol

Ba2MgFe4O8
Space group P1 (No. 1), 15 atoms in the conventional cell
Cell: a = 5.357 Å, b = 5.405 Å, c = 8.804 Å, α = 89.40 °, β = 89.70 °, γ = 61.87 °
Ba ×1 at 0.9487 0.0023 0.2276
Ba ×1 at 0.9545 0.0068 0.7099
Mg ×1 at 0.2868 0.3401 0.7828
Fe ×1 at 0.6820 0.6807 0.5429
Fe ×1 at 0.2793 0.3460 0.0822
Fe ×1 at 0.3614 0.3309 0.4444
Fe ×1 at 0.6412 0.6753 0.9359
O ×1 at 0.6995 0.3517 0.4619
O ×1 at 0.8805 0.5028 0.0976
O ×1 at 0.5393 0.0611 0.9324
O ×1 at 0.4195 0.0717 0.6104
O ×1 at 0.0544 0.6790 0.4788
O ×1 at 0.3148 0.6225 0.9175
O ×1 at 0.8737 0.5236 0.7602
O ×1 at 0.3978 0.1388 0.2656
Volume 224.8 Å³ per formula unit, formation energy -3002 kJ/mol

---

# Relaxed crystal structures (±0.7 kcal/mol per atom)

BaMgFe2S4
Space group C2 (No. 5), 16 atoms in the conventional cell
Cell: a = 9.433 Å, b = 7.997 Å, c = 6.411 Å, β = 130.83 °
Ba ×2 at 0.5000 0.4543 0.0000
Mg ×2 at 0.0000 0.1634 0.5000
Fe ×2 at 0.5000 0.0168 0.5000
Fe ×2 at 0.0000 0.4744 0.0000
S ×4 at 0.3026 0.1239 0.5781
S ×4 at 0.8333 0.3217 0.0864
Volume 183.0 Å³ per formula unit, formation energy -203 kcal/mol

---

BaMn2Fe4O11
Space group Cc (No. 9), 72 atoms in the conventional cell
Cell: a = 5.771 Å, b = 9.953 Å, c = 13.371 Å, β = 90.10 °
Ba ×4 at 0.4987 0.8341 0.2522
Mn ×4 at 0.7479 0.2488 0.4997
Mn ×4 at 0.5002 0.0010 0.4997
Fe ×4 at 0.9930 0.0020 0.3546
Fe ×4 at 0.0067 0.9974 0.6448
Fe ×4 at 0.2514 0.2491 0.4988
Fe ×4 at 0.4984 0.8336 0.7316
O ×4 at 0.2632 0.9118 0.4239
O ×4 at 0.7321 0.9175 0.4215
O ×4 at 0.4890 0.6745 0.4221
O ×4 at 0.7356 0.0878 0.5766
O ×4 at 0.2688 0.0821 0.5788
O ×4 at 0.5108 0.3242 0.5782
O ×4 at 0.5134 0.8381 0.9234
O ×4 at 0.4895 0.1637 0.0789
O ×4 at 0.2259 0.9234 0.7532
O ×4 at 0.7737 0.9236 0.7453
O ×4 at 0.4996 0.6508 0.7490
Volume 192.0 Å³ per formula unit, formation energy -828 kcal/mol

---

BaSr7Mn2Fe6O20
Space group P1 (No. 1), 144 atoms in the conventional cell
Cell: a = 11.031 Å, b = 11.187 Å, c = 17.634 Å, α = 108.31 °, β = 108.03 °, γ = 90.14 °
Ba: neighbours 9 to 10 O at 2.56–3.64 Å
Sr: neighbours 9 O at 2.42–3.27 Å
Mn: neighbours 4 O at 1.84–1.98 Å
Fe: neighbours 4 to 6 O at 1.83–2.54 Å
O: neighbours 0 to 2 Fe at 1.83–2.54 Å, 1 to 4 Sr at 2.42–3.27 Å, 0 to 3 Ba at 2.56–3.64 Å, 0 to 2 Mn at 1.84–1.98 Å
Volume 488.1 Å³ per formula unit, formation energy -2031 kcal/mol

---

BaSr7MnFe7O20
Space group P1 (No. 1), 144 atoms in the conventional cell
Cell: a = 11.038 Å, b = 11.264 Å, c = 17.534 Å, α = 71.37 °, β = 71.79 °, γ = 89.96 °
Ba: neighbours 10 O at 2.58–3.63 Å
Sr: neighbours 9 O at 2.42–3.32 Å
Mn: neighbours 4 O at 1.84–1.96 Å
Fe: neighbours 4 to 6 O at 1.83–2.45 Å
O: neighbours 0 to 2 Fe at 1.83–2.45 Å, 1 to 4 Sr at 2.42–3.32 Å, 0 to 3 Ba at 2.58–3.63 Å, 0 to 2 Mn at 1.84–1.96 Å
Volume 487.6 Å³ per formula unit, formation energy -2023 kcal/mol

---

# Crystal structures of BaMg6Fe (±1.2 kcal/mol)

1) Amm2, 211.5 Å³ per formula unit, energy above the lowest 0.0 kcal/mol; a = 4.945 Å, b = 6.133 Å, c = 13.949 Å
   Ba (0.500, 0.000, 0.706): 2 Fe at 3.39 Å, 14 Mg at 3.46–4.10 Å, 2 Ba at 4.95 Å
   Mg (0.500, 0.740, 0.941): 1 Fe at 2.75 Å, 6 Mg at 2.94–3.19 Å, 2 Ba at 3.65–3.97 Å
   Mg (0.000, 0.259, 0.573): 2 Fe at 2.91 Å, 6 Mg at 2.95–3.33 Å, 2 Ba at 3.47 Å
   Mg (0.000, 0.500, 0.787): 4 Mg at 3.33 Å, 4 Ba at 4.10 Å
   Mg (0.000, 0.000, 0.879): 8 Mg at 3.07–3.33 Å, 2 Ba at 3.46 Å
   Fe (0.500, 0.500, 0.601): 6 Mg at 2.75–2.91 Å, 2 Ba at 3.39 Å
2) Amm2, 211.9 Å³ per formula unit, energy above the lowest 0.4 kcal/mol; a = 4.781 Å, b = 6.195 Å, c = 14.310 Å
   Ba (0.000, 0.500, 0.718): 14 Mg at 3.39–4.42 Å, 2 Fe at 3.44 Å, 2 Ba at 4.78 Å
   Mg (0.500, 0.745, 0.552): 1 Fe at 2.80 Å, 6 Mg at 2.97–3.16 Å, 2 Ba at 3.69 Å
   Mg (0.500, 0.000, 0.812): 2 Fe at 3.29 Å, 4 Mg at 3.30 Å, 4 Ba at 4.14 Å
   Mg (0.000, 0.249, 0.928): 2 Fe at 2.90 Å, 7 Mg at 2.97–3.30 Å, 2 Ba at 3.39–4.42 Å
   Mg (0.000, 0.000, 0.619): 6 Mg at 3.03–3.14 Å, 2 Ba at 3.40 Å
   Fe (0.500, 0.500, 0.890): 8 Mg at 2.80–3.29 Å, 2 Ba at 3.44 Å

---

# Crystal structures of Ba2MgFe4O8 (±2 kcal/mol)

1) P1, 224.8 Å³ per formula unit, relative energy 7.6 kcal/mol; a = 5.357 Å, b = 5.405 Å, c = 8.804 Å, α = 89.4 °, β = 89.7 °, γ = 61.9 °
   Ba: 8 O at 2.60–3.43 Å
   Mg: 4 O at 1.96–2.00 Å
   Fe: 4 O at 1.84–2.14 Å
   O: 2 Fe at 1.84–2.14 Å, 2 Ba at 2.60–3.43 Å, 0 to 1 Mg at 1.96–2.00 Å

2) P1, 219.1 Å³ per formula unit, relative energy 0.0 kcal/mol; a = 5.179 Å, b = 5.418 Å, c = 8.992 Å, α = 100.2 °, β = 96.4 °, γ = 115.5 °
   Ba: 8 to 10 O at 2.52–3.59 Å
   Mg: 5 O at 1.95–2.27 Å
   Fe: 4 O at 1.86–2.09 Å
   O: 2 Fe at 1.86–2.09 Å, 2 to 3 Ba at 2.52–3.59 Å, 0 to 1 Mg at 1.95–2.27 Å

---

# BaEFe2O5 in P4/mmm (No. 123): E = Nd, Gd, Tb and Dy (±0.7 kcal/mol per atom)

{"compound": "BaNdFe2O5", "a (Å)": "3.950", "c (Å)": "7.516", "volume per formula unit (Å³)": "117.2", "formation energy from the elements (kcal/mol)": "-538"}
{"compound": "BaGdFe2O5", "a (Å)": "3.930", "c (Å)": "7.455", "volume per formula unit (Å³)": "115.1", "formation energy from the elements (kcal/mol)": "-538"}
{"compound": "BaTbFe2O5", "a (Å)": "3.922", "c (Å)": "7.437", "volume per formula unit (Å³)": "114.4", "formation energy from the elements (kcal/mol)": "-540"}
{"compound": "BaDyFe2O5", "a (Å)": "3.919", "c (Å)": "7.423", "volume per formula unit (Å³)": "114.0", "formation energy from the elements (kcal/mol)": "-540"}

---

# Relaxed crystal structures

### Ba2MgFeWO6
Space group P1 (No. 1), 11 atoms in the conventional cell
Cell: a = 5.951 Å, b = 6.089 Å, c = 6.244 Å, α = 67.01 °, β = 78.04 °, γ = 61.37 °
Ba ×1 at 0.3534 0.3002 0.1188
Ba ×1 at 0.6712 0.7479 0.8092
Mg ×1 at 0.0095 0.1246 0.6494
Fe ×1 at 0.3595 0.5018 0.5643
W ×1 at 0.0209 0.9094 0.2380
O ×1 at 0.1471 0.7301 0.7497
O ×1 at 0.6663 0.3553 0.7290
O ×1 at 0.3714 0.6835 0.2217
O ×1 at 0.9321 0.2115 0.2901
O ×1 at 0.3003 0.2124 0.5876
O ×1 at 0.7934 0.8484 0.1567
Volume 182.7 Å³ per formula unit, formation energy -579 kcal/mol

---

### Ba2MgFeWO6
Space group P1 (No. 1), 11 atoms in the conventional cell
Cell: a = 5.752 Å, b = 5.788 Å, c = 6.308 Å, α = 88.26 °, β = 63.19 °, γ = 62.27 °
Ba ×1 at 0.5133 0.2238 0.7190
Ba ×1 at 0.4279 0.8123 0.3591
Mg ×1 at 0.8233 0.5708 0.7396
Fe ×1 at 0.1750 0.4570 0.2730
W ×1 at 0.9805 0.0070 0.0360
O ×1 at 0.4210 0.7334 0.7936
O ×1 at 0.9286 0.8199 0.3327
O ×1 at 0.9919 0.2053 0.7682
O ×1 at 0.5412 0.2725 0.2715
O ×1 at 0.8623 0.8009 0.9161
O ×1 at 0.1022 0.1943 0.1627
Volume 161.6 Å³ per formula unit, formation energy -598 kcal/mol

---

### Ba2MgYFe3O8
Space group I4mm (No. 107), 30 atoms in the conventional cell
Cell: a = 3.918 Å, c = 25.383 Å
Ba ×2 at 0.0000 0.0000 0.9246
Ba ×2 at 0.0000 0.0000 0.2073
Y ×2 at 0.0000 0.0000 0.0664
Mg ×2 at 0.5000 0.5000 0.8410
Fe ×2 at 0.5000 0.5000 0.9983
Fe ×2 at 0.5000 0.5000 0.2930
Fe ×2 at 0.5000 0.5000 0.1306
O ×4 at 0.5000 0.0000 0.0110
O ×4 at 0.5000 0.0000 0.8181
O ×2 at 0.5000 0.5000 0.9188
O ×4 at 0.5000 0.0000 0.1227
O ×2 at 0.5000 0.5000 0.2183
Volume 194.8 Å³ per formula unit, formation energy -879 kcal/mol

---

### Ba2MgYFe3O8
Space group Pmm2 (No. 25), 15 atoms in the conventional cell
Cell: a = 3.549 Å, b = 4.111 Å, c = 14.989 Å
Ba ×1 at 0.0000 0.5000 0.1008
Ba ×1 at 0.0000 0.5000 0.8307
Y ×1 at 0.0000 0.5000 0.5752
Mg ×1 at 0.0000 0.5000 0.3833
Fe ×1 at 0.5000 0.0000 0.2800
Fe ×1 at 0.5000 0.0000 0.9524
Fe ×1 at 0.5000 0.0000 0.6914
O ×1 at 0.5000 0.5000 0.4604
O ×1 at 0.0000 0.0000 0.3361
O ×1 at 0.0000 0.0000 0.9870
O ×1 at 0.5000 0.0000 0.1599
O ×1 at 0.5000 0.5000 0.6698
O ×1 at 0.0000 0.0000 0.6221
O ×1 at 0.5000 0.0000 0.8215
O ×1 at 0.5000 0.5000 0.9627
Volume 218.7 Å³ per formula unit, formation energy -829 kcal/mol